# Relaxed crystal structures (computed, machine-learned potential, ±0.07 eV per atom)

Zn2IrWO6
Space group P2_1/c (No. 14), 20 atoms in the conventional cell
Cell: a = 5.203 Å, b = 5.226 Å, c = 9.116 Å, β = 123.57 °
Zn ×4 at 0.2316 0.9765 0.7477; neighbours 4 O at 1.97–2.03 Å
Ir ×2 at 0.0000 0.5000 0.5000; neighbours 6 O at 2.03–2.08 Å
W ×2 at 0.5000 0.5000 0.0000; neighbours 6 O at 1.92–2.04 Å
O ×4 at 0.8614 0.3988 0.2454; neighbours 2 Zn at 2.02 Å, 1 W at 2.04 Å, 1 Ir at 2.08 Å
O ×4 at 0.5912 0.1794 0.9257; neighbours 1 W at 1.96 Å, 1 Zn at 1.97 Å, 1 Ir at 2.07 Å
O ×4 at 0.2362 0.1665 0.5559; neighbours 1 W at 1.92 Å, 1 Zn at 2.02 Å, 1 Ir at 2.03 Å
Volume 103.3 Å³ per formula unit, formation energy -15.50 eV per formula unit

---

NaSbO2
Space group Pbca (No. 61), 32 atoms in the conventional cell
Cell: a = 4.788 Å, b = 19.616 Å, c = 5.646 Å
Na ×8 at 0.6841 0.2971 0.4502; neighbours 5 O at 2.28–2.46 Å
Sb ×8 at 0.7055 0.4110 0.9678; neighbours 3 O at 1.90–2.01 Å
O ×8 at 0.1090 0.4062 0.8743; neighbours 2 Sb at 1.99–2.01 Å, 1 Na at 2.38 Å
O ×8 at 0.6769 0.3166 0.0383; neighbours 1 Sb at 1.90 Å, 4 Na at 2.28–2.46 Å
Volume 66.3 Å³ per formula unit, formation energy -6.75 eV per formula unit

---

LaSmS2
Space group R-3m (No. 166), 12 atoms in the conventional cell
Cell: a = 4.073 Å, c = 20.037 Å
La ×3 at 0.6667 0.3333 0.3333; neighbours 6 S at 2.92 Å
Sm ×3 at 0.3333 0.6667 0.1667; neighbours 6 S at 2.85 Å
S ×6 at 0.6667 0.3333 0.0863; neighbours 3 Sm at 2.85 Å, 3 La at 2.92 Å
Volume 96.0 Å³ per formula unit, formation energy -9.55 eV per formula unit

---

InSe2O6
Space group P2_1/c (No. 14), 36 atoms in the conventional cell
Cell: a = 6.703 Å, b = 9.843 Å, c = 8.564 Å, β = 91.27 °
In ×4 at 0.0460 0.0110 0.3004; neighbours 6 O at 2.09–2.21 Å
Se ×4 at 0.9174 0.2074 0.0073; neighbours 3 O at 1.68–1.74 Å
Se ×4 at 0.5522 0.9233 0.2879; neighbours 3 O at 1.63–1.67 Å
O ×4 at 0.7264 0.0430 0.2695; neighbours 1 Se at 1.67 Å, 1 In at 2.18 Å
O ×4 at 0.9585 0.3214 0.3173; neighbours 1 Se at 1.68 Å, 1 In at 2.12 Å
O ×4 at 0.9758 0.6315 0.9911; neighbours 1 Se at 1.74 Å, 2 In at 2.15–2.21 Å
O ×4 at 0.3588 0.4941 0.8621; neighbours 1 Se at 1.67 Å, 1 In at 2.15 Å
O ×4 at 0.8983 0.8830 0.9053; neighbours 1 Se at 1.68 Å, 1 In at 2.09 Å
O ×4 at 0.5041 0.1489 0.8785; neighbours 1 Se at 1.63 Å
Volume 141.2 Å³ per formula unit, formation energy -9.07 eV per formula unit

---

Th2Au5Al8Si2
Space group Cmmm (No. 65), 34 atoms in the conventional cell
Cell: a = 4.241 Å, b = 35.545 Å, c = 4.228 Å
Th ×4 at 0.0000 0.2978 0.0000; neighbours 6 Si at 3.10–3.20 Å, 5 Au at 3.26–4.21 Å, 4 Al at 3.46 Å, 6 Th at 4.01–4.24 Å
Al ×4 at 0.0000 0.3748 0.5000; neighbours 4 Au at 2.57 Å, 5 Al at 2.96–2.99 Å, 2 Th at 3.46 Å
Al ×4 at 0.0000 0.1254 0.0000; neighbours 4 Au at 2.56–2.59 Å, 5 Al at 2.96–2.99 Å, 2 Th at 3.46 Å
Al ×4 at 0.0000 0.0421 0.0000; neighbours 4 Au at 2.58 Å, 6 Al at 2.96–2.99 Å
Al ×4 at 0.0000 0.4581 0.5000; neighbours 4 Au at 2.58 Å, 6 Al at 2.96–2.99 Å
Si ×4 at 0.0000 0.2342 0.5000; neighbours 2 Si at 2.40 Å, 1 Au at 2.42 Å, 6 Th at 3.10–3.20 Å
Au ×4 at 0.0000 0.1660 0.5000; neighbours 1 Si at 2.42 Å, 4 Al at 2.56 Å, 4 Th at 3.26 Å
Au ×2 at 0.0000 0.0000 0.5000; neighbours 8 Al at 2.59 Å
Au ×4 at 0.0000 0.4163 0.0000; neighbours 8 Al at 2.58 Å, 1 Th at 4.21 Å
Volume 318.7 Å³ per formula unit, formation energy -10.35 eV per formula unit

---

TlCuHfSe3
Space group Cmcm (No. 63), 24 atoms in the conventional cell
Cell: a = 3.820 Å, b = 14.349 Å, c = 10.061 Å
Hf ×4 at 0.0000 0.5000 0.0000; neighbours 6 Se at 2.69 Å
Tl ×4 at 0.5000 0.2520 0.7500; neighbours 8 Se at 3.23–3.45 Å
Cu ×4 at 0.5000 0.4609 0.2500; neighbours 4 Se at 2.41–2.44 Å
Se ×8 at 0.0000 0.1277 0.5464; neighbours 1 Cu at 2.41 Å, 2 Hf at 2.69 Å, 3 Tl at 3.32–3.45 Å
Se ×4 at 0.5000 0.0665 0.2500; neighbours 2 Cu at 2.44 Å, 2 Hf at 2.69 Å, 2 Tl at 3.23 Å
Volume 137.8 Å³ per formula unit, formation energy -5.99 eV per formula unit

---

HoCu6Al6
Space group Immm (No. 71), 26 atoms in the conventional cell
Cell: a = 5.032 Å, b = 8.540 Å, c = 8.680 Å
Ho ×2 at 0.5000 0.0000 0.0000; neighbours 8 Al at 2.96–3.06 Å, 12 Cu at 3.19–3.29 Å
Al ×4 at 0.0000 0.5000 0.1518; neighbours 6 Cu at 2.62–2.65 Å, 3 Al at 2.64–2.83 Å, 1 Ho at 3.02 Å
Al ×4 at 0.5000 0.6538 0.0000; neighbours 3 Al at 2.63–2.92 Å, 6 Cu at 2.64–2.70 Å, 1 Ho at 2.96 Å
Al ×4 at 0.5000 0.5000 0.6997; neighbours 6 Cu at 2.52–2.62 Å, 4 Al at 2.83–2.92 Å, 2 Ho at 3.06 Å
Cu ×8 at 0.7500 0.2500 0.7500; neighbours 4 Cu at 2.51 Å, 6 Al at 2.52–2.64 Å, 2 Ho at 3.29 Å
Cu ×4 at 0.0000 0.2302 0.0000; neighbours 4 Cu at 2.51 Å, 6 Al at 2.62–2.70 Å, 2 Ho at 3.19 Å
Volume 186.5 Å³ per formula unit, formation energy -4.78 eV per formula unit

---

Sm6Ti4Ta2O21
Space group C2/c (No. 15), 132 atoms in the conventional cell
Cell: a = 10.296 Å, b = 10.300 Å, c = 16.240 Å, β = 108.00 °
Sm ×8 at 0.6659 0.0017 0.3366; neighbours 8 O at 2.23–2.64 Å
Sm ×4 at 0.0000 0.0000 0.0000; neighbours 8 O at 2.24–2.53 Å
Sm ×8 at 0.4223 0.2467 0.3375; neighbours 8 O at 2.22–2.68 Å
Sm ×4 at 0.7500 0.2500 0.0000; neighbours 8 O at 2.23–2.55 Å
Ta ×8 at 0.1719 0.0002 0.3345; neighbours 6 O at 1.95–2.03 Å
Ti ×4 at 0.5000 0.0000 0.0000; neighbours 6 O at 2.02–2.05 Å
Ti ×4 at 0.7500 0.7500 0.0000; neighbours 6 O at 2.04–2.06 Å
Ti ×8 at 0.4240 0.7520 0.3390; neighbours 6 O at 1.88–2.07 Å
O ×8 at 0.5944 0.1233 0.4403; neighbours 2 Ti at 2.02–2.06 Å, 2 Sm at 2.39 Å
O ×8 at 0.2692 0.1268 0.7861; neighbours 1 Ta at 1.95 Å, 1 Ti at 2.00 Å, 2 Sm at 2.64–2.68 Å
O ×8 at 0.4322 0.6244 0.1148; neighbours 1 Ti at 1.95 Å, 1 Ta at 2.00 Å, 2 Sm at 2.53–2.55 Å
O ×4 at 0.5000 0.8215 0.2500; neighbours 2 Ti at 1.98 Å, 2 Sm at 2.62 Å
O ×8 at 0.6627 0.3322 0.5846; neighbours 2 Ti at 1.94–2.04 Å, 2 Sm at 2.50 Å
O ×4 at 0.5000 0.4245 0.2500; neighbours 2 Ta at 2.03 Å, 2 Sm at 2.59 Å
O ×8 at 0.6704 0.9159 0.5836; neighbours 1 Ta at 1.95 Å, 1 Ti at 2.05 Å, 2 Sm at 2.47 Å
O ×8 at 0.1987 0.1236 0.2495; neighbours 1 Ta at 1.96 Å, 1 Ti at 2.07 Å, 2 Sm at 2.58–2.63 Å
O ×8 at 0.8769 0.1222 0.5847; neighbours 1 Ta at 1.99 Å, 1 Ti at 2.05 Å, 2 Sm at 2.47–2.48 Å
O ×8 at 0.5412 0.1304 0.9157; neighbours 2 Ti at 1.88–2.05 Å, 2 Sm at 2.48 Å
O ×8 at 0.1666 0.8749 0.0836; neighbours 4 Sm at 2.22 Å
O ×4 at 0.5000 0.8757 0.7500; neighbours 4 Sm at 2.23 Å
Volume 409.5 Å³ per formula unit, formation energy -116.95 eV per formula unit